Relaxed crystal structures (calculated, from a machine-learned potential, ±5 kJ/mol per atom)

### Ce2Pd3Al11
Space group P4mm (No. 99), 16 atoms in the conventional cell
Cell: a = 4.261 Å, c = 16.546 Å
Ce ×1 at 0.5000 0.5000 0.9977; neighbours 16 Al at 3.24–3.56 Å, 2 Pd at 4.14–4.22 Å, 4 Ce at 4.26 Å
Ce ×1 at 0.5000 0.5000 0.5060; neighbours 12 Al at 3.17–3.47 Å, 6 Pd at 3.33–4.19 Å, 4 Ce at 4.26 Å
Al ×2 at 0.0000 0.5000 0.3405; neighbours 4 Pd at 2.51–2.58 Å, 5 Al at 2.82–3.01 Å, 2 Ce at 3.47 Å
Al ×2 at 0.0000 0.5000 0.8311; neighbours 2 Pd at 2.54 Å, 7 Al at 2.64–3.01 Å, 2 Ce at 3.48 Å
Al ×2 at 0.0000 0.5000 0.1703; neighbours 2 Pd at 2.53 Å, 7 Al at 2.65–3.01 Å, 2 Ce at 3.56 Å
Al ×2 at 0.0000 0.5000 0.6629; neighbours 2 Pd at 2.55 Å, 7 Al at 2.67–3.01 Å, 2 Ce at 3.36 Å
Al ×1 at 0.0000 0.0000 0.9252; neighbours 5 Al at 2.48–2.64 Å, 4 Ce at 3.24 Å
Al ×1 at 0.0000 0.0000 0.0753; neighbours 5 Al at 2.48–2.65 Å, 4 Ce at 3.28 Å
Al ×1 at 0.0000 0.0000 0.5657; neighbours 1 Pd at 2.40 Å, 4 Al at 2.67 Å, 4 Ce at 3.17 Å
Pd ×1 at 0.5000 0.5000 0.2525; neighbours 8 Al at 2.53–2.58 Å, 2 Ce at 4.19–4.22 Å
Pd ×1 at 0.5000 0.5000 0.7472; neighbours 8 Al at 2.54 Å, 2 Ce at 3.99–4.14 Å
Pd ×1 at 0.0000 0.0000 0.4208; neighbours 5 Al at 2.40–2.51 Å, 4 Ce at 3.33 Å
Volume 300.4 Å³ per formula unit, formation energy -955 kJ/mol

---

### As2Te2Se8SO2F12
Space group P2_1/c (No. 14), 108 atoms in the conventional cell
Cell: a = 7.198 Å, b = 8.513 Å, c = 35.335 Å, β = 91.10 °
Te ×4 at 0.8432 0.4646 0.6870; neighbours 3 Se at 2.55–2.58 Å
Te ×4 at 0.6938 0.3227 0.0717; neighbours 3 Se at 2.57–2.59 Å
As ×4 at 0.7774 0.1143 0.4564; neighbours 6 F at 1.72–1.74 Å
As ×4 at 0.6010 0.2603 0.2929; neighbours 6 F at 1.71–1.73 Å
Se ×4 at 0.9113 0.7470 0.2967; neighbours 1 Se at 2.30 Å, 1 Te at 2.58 Å
Se ×4 at 0.9065 0.0320 0.7059; neighbours 2 Se at 2.30–2.35 Å
Se ×4 at 0.3317 0.0637 0.3846; neighbours 1 Se at 2.30 Å, 1 Te at 2.58 Å
Se ×4 at 0.0123 0.2258 0.0975; neighbours 1 Se at 2.29 Å, 1 Te at 2.59 Å
Se ×4 at 0.4301 0.7799 0.8298; neighbours 1 Se at 2.29 Å, 1 Te at 2.58 Å
Se ×4 at 0.5032 0.6324 0.3894; neighbours 1 Se at 2.29 Å, 1 Te at 2.57 Å
Se ×4 at 0.0492 0.4159 0.8536; neighbours 2 Se at 2.30–2.35 Å
Se ×4 at 0.0571 0.0202 0.8805; neighbours 1 Se at 2.29 Å, 1 Te at 2.55 Å
S ×4 at 0.2676 0.3529 0.4911; neighbours 2 O at 1.44 Å
O ×4 at 0.6404 0.6155 0.4733; neighbours 1 S at 1.44 Å
O ×4 at 0.2419 0.0174 0.9655; neighbours 1 S at 1.44 Å
F ×4 at 0.4497 0.9354 0.2290; neighbours 1 As at 1.71 Å
F ×4 at 0.8210 0.3316 0.3041; neighbours 1 As at 1.73 Å
F ×4 at 0.1494 0.7664 0.5796; neighbours 1 As at 1.72 Å
F ×4 at 0.7034 0.5073 0.9918; neighbours 1 As at 1.72 Å
F ×4 at 0.6857 0.1890 0.2506; neighbours 1 As at 1.73 Å
F ×4 at 0.3817 0.1940 0.2813; neighbours 1 As at 1.72 Å
F ×4 at 0.5718 0.2170 0.4579; neighbours 1 As at 1.72 Å
F ×4 at 0.6778 0.5130 0.9233; neighbours 1 As at 1.74 Å
F ×4 at 0.4805 0.6684 0.6648; neighbours 1 As at 1.73 Å
F ×4 at 0.6552 0.0848 0.3142; neighbours 1 As at 1.72 Å
F ×4 at 0.0176 0.5087 0.0466; neighbours 1 As at 1.73 Å
F ×4 at 0.8773 0.2620 0.9894; neighbours 1 As at 1.72 Å
Volume 541.2 Å³ per formula unit, formation energy -3563 kJ/mol

---

### Li3Mn2C4O12
Space group P2_1 (No. 4), 42 atoms in the conventional cell
Cell: a = 7.009 Å, b = 9.510 Å, c = 7.955 Å, β = 107.49 °
Li ×2 at 0.1900 0.1861 0.6288; neighbours 3 O at 1.98–2.09 Å
Li ×2 at 0.1973 0.1104 0.0955; neighbours 4 O at 1.89–2.03 Å
Li ×2 at 0.7439 0.3985 0.5885; neighbours 4 O at 1.85–1.95 Å
Mn ×2 at 0.3173 0.3757 0.3088; neighbours 6 O at 1.87–2.31 Å
Mn ×2 at 0.7535 0.1666 0.8378; neighbours 5 O at 2.06–2.19 Å
C ×2 at 0.5030 0.1225 0.4627; neighbours 3 O at 1.26–1.29 Å
C ×2 at 0.5778 0.5035 0.1247; neighbours 3 O at 1.24–1.31 Å
C ×2 at 0.9710 0.9647 0.5915; neighbours 3 O at 1.25–1.32 Å
C ×2 at 0.0380 0.3994 0.9562; neighbours 3 O at 1.27–1.29 Å
O ×2 at 0.3606 0.1598 0.3274; neighbours 1 C at 1.28 Å, 1 Li at 1.91 Å, 1 Mn at 2.07 Å
O ×2 at 0.4839 0.4897 0.5020; neighbours 1 C at 1.29 Å, 1 Li at 1.95 Å, 1 Mn at 1.96 Å
O ×2 at 0.3835 0.7137 0.4421; neighbours 1 C at 1.26 Å, 1 Li at 1.95 Å, 1 Mn at 2.19 Å
O ×2 at 0.3155 0.9842 0.9719; neighbours 1 C at 1.24 Å, 1 Li at 1.89 Å
O ×2 at 0.4940 0.3943 0.1751; neighbours 1 C at 1.31 Å, 1 Mn at 1.87 Å
O ×2 at 0.5452 0.6277 0.1803; neighbours 1 C at 1.31 Å, 1 Mn at 2.09 Å, 1 Li at 2.09 Å
O ×2 at 0.8914 0.4974 0.4710; neighbours 1 C at 1.25 Å, 2 Li at 1.85–1.98 Å
O ×2 at 0.9242 0.0441 0.7026; neighbours 1 C at 1.28 Å, 2 Mn at 2.17–2.31 Å
O ×2 at 0.8666 0.8480 0.5497; neighbours 1 C at 1.32 Å, 1 Mn at 1.97 Å, 1 Li at 2.05 Å
O ×2 at 0.9056 0.3487 0.8209; neighbours 1 C at 1.29 Å, 1 Li at 1.91 Å, 1 Mn at 2.06 Å
O ×2 at 0.9169 0.0291 0.0403; neighbours 1 C at 1.27 Å, 1 Li at 2.03 Å, 1 Mn at 2.12 Å
O ×2 at 0.8827 0.8142 0.9160; neighbours 1 C at 1.29 Å, 1 Mn at 2.00 Å, 1 Li at 2.01 Å
Volume 252.9 Å³ per formula unit, formation energy -3708 kJ/mol

---

### KMg30BO31
Space group Pmm2 (No. 25), 63 atoms in the conventional cell
Cell: a = 8.402 Å, b = 8.513 Å, c = 8.474 Å
K ×1 at 0.5000 0.5000 0.9997; neighbours 6 O at 2.28–2.37 Å
Mg ×1 at 0.5000 0.0000 0.9979; neighbours 3 O at 1.89–2.09 Å
Mg ×1 at 0.0000 0.5000 0.9977; neighbours 6 O at 1.92–2.20 Å
Mg ×1 at 0.5000 0.5000 0.5002; neighbours 6 O at 1.92–2.19 Å
Mg ×1 at 0.5000 0.0000 0.4949; neighbours 5 O at 2.07–2.13 Å
Mg ×1 at 0.0000 0.5000 0.5013; neighbours 6 O at 2.05–2.15 Å
Mg ×1 at 0.0000 0.0000 0.4955; neighbours 6 O at 1.94–2.22 Å
Mg ×4 at 0.2383 0.2556 0.9999; neighbours 6 O at 2.00–2.26 Å
Mg ×4 at 0.2497 0.2507 0.4997; neighbours 6 O at 2.10–2.14 Å
Mg ×2 at 0.5000 0.2519 0.7499; neighbours 5 O at 2.11–2.13 Å
Mg ×2 at 0.0000 0.2462 0.7531; neighbours 6 O at 2.09–2.20 Å
Mg ×2 at 0.5000 0.2509 0.2499; neighbours 6 O at 2.10–2.14 Å
Mg ×2 at 0.0000 0.2627 0.2486; neighbours 6 O at 2.02–2.24 Å
Mg ×2 at 0.2472 0.5000 0.7482; neighbours 6 O at 2.08–2.15 Å
Mg ×2 at 0.2317 0.0000 0.7467; neighbours 5 O at 1.96–2.29 Å
Mg ×2 at 0.2504 0.5000 0.2515; neighbours 6 O at 2.10–2.15 Å
Mg ×2 at 0.2521 0.0000 0.2533; neighbours 6 O at 2.04–2.20 Å
B ×1 at 0.0000 0.0000 0.0618; neighbours 3 O at 1.46 Å
O ×1 at 0.5000 0.5000 0.7266; neighbours 5 Mg at 1.92–2.13 Å, 1 K at 2.31 Å
O ×1 at 0.0000 0.5000 0.7430; neighbours 6 Mg at 2.05–2.16 Å
O ×1 at 0.0000 0.0000 0.7246; neighbours 5 Mg at 1.94–2.11 Å
O ×1 at 0.5000 0.5000 0.2734; neighbours 5 Mg at 1.92–2.13 Å, 1 K at 2.32 Å
O ×1 at 0.5000 0.0000 0.2441; neighbours 6 Mg at 2.08–2.14 Å
O ×1 at 0.0000 0.5000 0.2576; neighbours 6 Mg at 2.02–2.20 Å
O ×1 at 0.0000 0.0000 0.2339; neighbours 1 B at 1.46 Å, 5 Mg at 2.12–2.24 Å
O ×4 at 0.2486 0.2475 0.7517; neighbours 6 Mg at 2.09–2.15 Å
O ×4 at 0.2504 0.2474 0.2478; neighbours 6 Mg at 2.10–2.15 Å
O ×2 at 0.5000 0.2216 0.9998; neighbours 5 Mg at 1.89–2.22 Å, 1 K at 2.37 Å
O ×2 at 0.0000 0.2622 0.0047; neighbours 5 Mg at 2.00–2.14 Å
O ×2 at 0.5000 0.2429 0.5001; neighbours 6 Mg at 2.07–2.19 Å
O ×2 at 0.0000 0.2474 0.4933; neighbours 6 Mg at 2.08–2.20 Å
O ×2 at 0.2283 0.5000 0.0001; neighbours 5 Mg at 1.92–2.14 Å, 1 K at 2.28 Å
O ×2 at 0.1647 0.0000 0.0080; neighbours 1 B at 1.46 Å, 4 Mg at 2.20–2.29 Å
O ×2 at 0.2468 0.5000 0.4997; neighbours 6 Mg at 2.07–2.13 Å
O ×2 at 0.2495 0.0000 0.4936; neighbours 6 Mg at 2.04–2.15 Å
Volume 606.1 Å³ per formula unit, formation energy -17620 kJ/mol